## Mixtures of solids and their lowest-energy products at 0 K (computed)

Ce2O3 + HfO2: no products of lower energy found

BI3 + ZnI2: no products of lower energy found

FeCl3 + TmCl3: no products of lower energy found

* * *

LiI + HgI2: no products of lower energy found

Cs2Te + Nd: no products of lower energy found

FeF3 + Ho -> Fe + HoF3
Formation energies (kJ/mol): FeF3 -996.5; Ho 0.0; Fe 0.0; HoF3 -1703.2.
ΔE = 1×(0.0) + 1×(-1703.2) − 1×(-996.5) − 1×(0.0) ≈ -707 ± 10 kJ/mol

* * *

MnI2 + Ag: no products of lower energy found

EuF2 + Cs: no products of lower energy found

TcBr4 + WBr4: no products of lower energy found

In2Se3 + Ag2Se → 2 AgInSe2
Formation energies (kcal/mol): In2Se3 -76.00; Ag2Se -9.90; AgInSe2 -47.68.
ΔE = 2×(-47.68) − 1×(-76.00) − 1×(-9.90) ≈ -9 ± 6 kcal/mol

* * *

SmI3 + CeI3: no products of lower energy found
SmBr3 + 3 Li → Sm + 3 LiBr   -49 ± 3 kcal/mol
OsSe2 + Np2Se5: no products of lower energy found

* * *

Er2Se3 + 2 H2Se -> 2 H2 + Se + 2 ErSe2   -0.10 ± 0.6 eV
SrI2 + 2 Cs -> Sr + 2 CsI   -1.33 ± 0.1 eV
2 PdSe2 + Ir -> IrSe2 + 2 PdSe   -0.76 ± 0.3 eV
LaCl3 + NaCl: no products of lower energy found
HgS + PtS2: no products of lower energy found
3 RuF4 + 4 Ga -> 3 Ru + 4 GaF3   -22.37 ± 0.4 eV

* * *

4 RuO2 + 6 P2O5 -> O2 + 4 RuP3O9   -134 ± 80 kJ/mol
AsBr3 + SiBr4: no products of lower energy found
LiBr + CdBr2: no products of lower energy found
YbCl3 + Cu: no products of lower energy found